# Cs2NaPrG6, G = F, Cl and Br, space group Fm-3m (No. 225) (calculated, from a machine-learned potential, ±3 kJ/mol per atom)

| compound | a (Å) | formation energy from the elements (kJ/mol) |
| --- | --- | --- |
| Cs2NaPrF6 | 9.135 | -3402 |
| Cs2NaPrCl6 | 10.799 | -2379 |
| Cs2NaPrBr6 | 11.360 | -2027 |

* * *

# A2NaSbF6, A = K, Rb and Cs, space group Fm-3m (No. 225) (±0.7 kcal/mol per atom)

compound	a (Å)	volume per formula unit (Å³)	energy of formation (kcal/mol)
K2NaSbF6	8.742	167.0	-626
Rb2NaSbF6	8.835	172.4	-634
Cs2NaSbF6	9.020	183.5	-639

* * *

# J2NaSbI6, J = K, Rb and Cs, space group Fm-3m (No. 225) (±0.03 eV/atom)

compound   a (Å)   volume per formula unit (Å³)  J–I distance (Å)  formation energy from the elements (eV/atom)
K2NaSbI6   11.972  429.0                         4.23              -1.006
Rb2NaSbI6  11.990  431.0                         4.24              -1.063
Cs2NaSbI6  12.031  435.3                         4.25              -1.141